Crystal structures (computed, machine-learned potential, ±0.03 eV per atom)

Li4Cu3Fe3Ti2O16
Space group P1 (No. 1), 28 atoms in the conventional cell
Cell: a = 5.694 Å, b = 5.821 Å, c = 9.355 Å, α = 91.24 °, β = 90.91 °, γ = 119.17 °
Li ×1 at 0.6529 0.3091 0.8983
Li ×1 at 0.9948 0.9913 0.9946
Li ×1 at 0.0153 0.0187 0.4943
Li ×1 at 0.3256 0.6730 0.3932
Ti ×1 at 0.6847 0.3459 0.4957
Ti ×1 at 0.3295 0.6582 0.0001
Fe ×1 at 0.3393 0.1729 0.2170
Fe ×1 at 0.1771 0.3443 0.7232
Fe ×1 at 0.1795 0.8340 0.7121
Cu ×1 at 0.8282 0.1702 0.2138
Cu ×1 at 0.8271 0.6596 0.2138
Cu ×1 at 0.6662 0.8282 0.7096
O ×1 at 0.8657 0.2061 0.5907
O ×1 at 0.9561 0.4823 0.3415
O ×1 at 0.6445 0.3214 0.1089
O ×1 at 0.0130 0.0084 0.3059
O ×1 at 0.0065 0.9842 0.8056
O ×1 at 0.8591 0.6852 0.5872
O ×1 at 0.5052 0.0441 0.3386
O ×1 at 0.4979 0.4687 0.3356
O ×1 at 0.6621 0.8272 0.0901
O ×1 at 0.3497 0.1967 0.6008
O ×1 at 0.4531 0.4831 0.8491
O ×1 at 0.4602 0.9429 0.8438
O ×1 at 0.3332 0.6838 0.6040
O ×1 at 0.1712 0.3251 0.0998
O ×1 at 0.0260 0.4926 0.8417
O ×1 at 0.1764 0.8424 0.0989
Volume 270.5 Å³ per formula unit, formation energy -49.13 eV per formula unit

Li3Cu2Fe4V6O24
Space group P1 (No. 1), 39 atoms in the conventional cell
Cell: a = 6.662 Å, b = 8.199 Å, c = 9.823 Å, α = 107.19 °, β = 104.03 °, γ = 104.25 °
Li ×1 at 0.3958 0.0857 0.0668
Li ×1 at 0.0822 0.8181 0.0867
Li ×1 at 0.7170 0.9498 0.9317
V ×1 at 0.2219 0.1686 0.7561
V ×1 at 0.4087 0.2409 0.3725
V ×1 at 0.8414 0.3803 0.1532
V ×1 at 0.1356 0.6119 0.8319
V ×1 at 0.5882 0.7771 0.6278
V ×1 at 0.7586 0.8373 0.2348
Fe ×1 at 0.9511 0.3007 0.4821
Fe ×1 at 0.6226 0.5486 0.8894
Fe ×1 at 0.3601 0.4527 0.1005
Fe ×1 at 0.0302 0.7026 0.5032
Cu ×1 at 0.7067 0.2026 0.6807
Cu ×1 at 0.3536 0.8678 0.3670
O ×1 at 0.7978 0.0566 0.3248
O ×1 at 0.2424 0.1976 0.9392
O ×1 at 0.9978 0.2223 0.6581
O ×1 at 0.3083 0.0155 0.2532
O ×1 at 0.4832 0.2817 0.7517
O ×1 at 0.6616 0.2916 0.5143
O ×1 at 0.7083 0.1586 0.0714
O ×1 at 0.8990 0.5290 0.8646
O ×1 at 0.2298 0.2940 0.4563
O ×1 at 0.9097 0.4434 0.3516
O ×1 at 0.3256 0.5186 0.9101
O ×1 at 0.4400 0.3464 0.2489
O ×1 at 0.5633 0.6745 0.7546
O ×1 at 0.6611 0.4783 0.0734
O ×1 at 0.0830 0.5666 0.6396
O ×1 at 0.7559 0.7122 0.5371
O ×1 at 0.0742 0.4433 0.1137
O ×1 at 0.2306 0.8316 0.9356
O ×1 at 0.3351 0.7343 0.4943
O ×1 at 0.4984 0.7146 0.2222
O ×1 at 0.6996 0.0031 0.7453
O ×1 at 0.9647 0.7847 0.3347
O ×1 at 0.7829 0.8056 0.0535
O ×1 at 0.1740 0.9512 0.6676
Volume 467.1 Å³ per formula unit, formation energy -80.34 eV per formula unit

Li3Cu2Fe4V6O24
Space group P1 (No. 1), 39 atoms in the conventional cell
Cell: a = 6.636 Å, b = 8.216 Å, c = 9.793 Å, α = 107.27 °, β = 103.96 °, γ = 104.03 °
Li ×1 at 0.4197 0.0989 0.0760
Li ×1 at 0.0590 0.8596 0.0410
Li ×1 at 0.6259 0.9271 0.9195
V ×1 at 0.2245 0.1658 0.7608
V ×1 at 0.3990 0.2267 0.3677
V ×1 at 0.8500 0.3877 0.1604
V ×1 at 0.1678 0.6307 0.8412
V ×1 at 0.5838 0.7697 0.6215
V ×1 at 0.7661 0.8394 0.2402
Fe ×1 at 0.9534 0.3041 0.4919
Fe ×1 at 0.6295 0.5444 0.8915
Fe ×1 at 0.3619 0.4532 0.1016
Fe ×1 at 0.0336 0.7011 0.5084
Cu ×1 at 0.6996 0.1884 0.6784
Cu ×1 at 0.2863 0.8068 0.3143
O ×1 at 0.8033 0.0542 0.3316
O ×1 at 0.2473 0.1966 0.9464
O ×1 at 0.9949 0.2169 0.6617
O ×1 at 0.2942 0.0006 0.2391
O ×1 at 0.4825 0.2697 0.7518
O ×1 at 0.6495 0.2721 0.5095
O ×1 at 0.7246 0.1674 0.0726
O ×1 at 0.9447 0.5986 0.8936
O ×1 at 0.2225 0.2793 0.4539
O ×1 at 0.9084 0.4411 0.3568
O ×1 at 0.3198 0.5110 0.9141
O ×1 at 0.4358 0.3397 0.2520
O ×1 at 0.5517 0.6624 0.7399
O ×1 at 0.6686 0.4903 0.0921
O ×1 at 0.0822 0.5621 0.6407
O ×1 at 0.7580 0.7145 0.5305
O ×1 at 0.0890 0.4645 0.1280
O ×1 at 0.3083 0.8523 0.9335
O ×1 at 0.3286 0.7263 0.4824
O ×1 at 0.4996 0.7220 0.2359
O ×1 at 0.6848 0.9926 0.7446
O ×1 at 0.9966 0.7934 0.3385
O ×1 at 0.7713 0.8212 0.0630
O ×1 at 0.1739 0.9475 0.6734
Volume 465.5 Å³ per formula unit, formation energy -80.11 eV per formula unit

LiCuFe2V3O12
Space group P-1 (No. 2), 38 atoms in the conventional cell
Cell: a = 6.624 Å, b = 8.140 Å, c = 9.782 Å, α = 107.10 °, β = 103.96 °, γ = 102.33 °
Li ×2 at 0.7675 0.5551 0.5749
V ×2 at 0.7268 0.6613 0.2639
V ×2 at 0.9135 0.7331 0.8802
V ×2 at 0.3823 0.8969 0.6635
Fe ×2 at 0.4578 0.7981 0.9893
Fe ×2 at 0.1204 0.0487 0.3930
Cu ×2 at 0.2361 0.7229 0.2175
O ×2 at 0.3176 0.5566 0.8229
O ×2 at 0.7357 0.7001 0.4480
O ×2 at 0.5069 0.7213 0.1685
O ×2 at 0.8132 0.5098 0.7670
O ×2 at 0.9816 0.7766 0.2629
O ×2 at 0.1653 0.7794 0.0119
O ×2 at 0.3300 0.6825 0.5739
O ×2 at 0.3752 0.9899 0.3514
O ×2 at 0.7392 0.7906 0.9720
O ×2 at 0.4174 0.9393 0.8550
O ×2 at 0.8318 0.0308 0.4229
O ×2 at 0.9279 0.8338 0.7497
Volume 232.8 Å³ per formula unit, formation energy -38.87 eV per formula unit

Li4Cu3Fe3W2O16
Space group P1 (No. 1), 28 atoms in the conventional cell
Cell: a = 5.776 Å, b = 5.858 Å, c = 9.704 Å, α = 92.96 °, β = 90.44 °, γ = 118.20 °
Li ×1 at 0.3284 0.6766 0.9113
Li ×1 at 0.9945 0.0038 0.9829
Li ×1 at 0.9863 0.9747 0.4814
Li ×1 at 0.6669 0.3063 0.4116
Fe ×1 at 0.1572 0.3414 0.2202
Fe ×1 at 0.3473 0.1665 0.7142
Fe ×1 at 0.8448 0.1898 0.7242
Cu ×1 at 0.1666 0.8313 0.2143
Cu ×1 at 0.6556 0.8244 0.2113
Cu ×1 at 0.8289 0.6602 0.7102
W ×1 at 0.3337 0.6382 0.4918
W ×1 at 0.6543 0.3492 0.9898
O ×1 at 0.2091 0.8542 0.5705
O ×1 at 0.4959 0.9373 0.3422
O ×1 at 0.3366 0.6636 0.1194
O ×1 at 0.9843 0.9998 0.2951
O ×1 at 0.0083 0.0013 0.7952
O ×1 at 0.6630 0.8210 0.5841
O ×1 at 0.0330 0.5038 0.3609
O ×1 at 0.4546 0.4695 0.3608
O ×1 at 0.8177 0.6830 0.0859
O ×1 at 0.1762 0.3513 0.5999
O ×1 at 0.4895 0.4630 0.8573
O ×1 at 0.9580 0.4972 0.8505
O ×1 at 0.6658 0.3245 0.6125
O ×1 at 0.3553 0.1947 0.0864
O ×1 at 0.5310 0.0453 0.8477
O ×1 at 0.8544 0.2220 0.0760
Volume 288.8 Å³ per formula unit, formation energy -49.25 eV per formula unit

LiCuFeS2
Space group P3m1 (No. 156), 5 atoms in the conventional cell
Cell: a = 3.842 Å, c = 6.247 Å
Li ×1 at 0.6667 0.3333 0.0276
Fe ×1 at 0.0000 0.0000 0.6195
Cu ×1 at 0.3333 0.6667 0.3563
S ×1 at 0.0000 0.0000 0.2426
S ×1 at 0.3333 0.6667 0.7541
Volume 79.9 Å³ per formula unit, formation energy -3.63 eV per formula unit